## Relaxed crystal structures (calculated, machine-learned potential, ±1.2 kcal/mol per atom)

### SrCaH7B11O22
Space group P2_1 (No. 4), 84 atoms in the conventional cell
Cell: a = 6.553 Å, b = 20.461 Å, c = 6.670 Å, β = 119.11 °
Sr ×2 at 0.3022 0.3680 0.1170; neighbours 11 O at 2.51–2.99 Å
Ca ×2 at 0.9804 0.4787 0.4204; neighbours 10 O at 2.29–2.91 Å
B ×2 at 0.8812 0.4934 0.8395; neighbours 3 O at 1.35–1.38 Å
B ×2 at 0.5147 0.0162 0.4691; neighbours 4 O at 1.44–1.49 Å
B ×2 at 0.3121 0.2126 0.0758; neighbours 3 O at 1.36 Å
B ×2 at 0.6934 0.0164 0.8889; neighbours 4 O at 1.46–1.49 Å
B ×2 at 0.9765 0.3400 0.4386; neighbours 4 O at 1.45–1.48 Å
B ×2 at 0.9022 0.2349 0.2499; neighbours 3 O at 1.36 Å
B ×2 at 0.5659 0.4990 0.9291; neighbours 3 O at 1.35–1.40 Å
B ×2 at 0.5999 0.8628 0.2943; neighbours 3 O at 1.36–1.37 Å
B ×2 at 0.7139 0.3552 0.6183; neighbours 3 O at 1.35–1.39 Å
B ×2 at 0.6066 0.1196 0.6838; neighbours 3 O at 1.36 Å
B ×2 at 0.7951 0.3368 0.0164; neighbours 4 O at 1.45–1.48 Å
H ×2 at 0.3788 0.1252 0.2108; neighbours 1 O at 0.98 Å
H ×2 at 0.8366 0.1423 0.1262; neighbours 1 O at 0.98 Å
H ×2 at 0.8612 0.6097 0.2228; neighbours 1 O at 0.97 Å
H ×2 at 0.4683 0.2232 0.4220; neighbours 1 O at 0.98 Å
H ×2 at 0.8540 0.7413 0.2671; neighbours 1 O at 0.97 Å
H ×2 at 0.0045 0.1227 0.5083; neighbours 1 O at 0.98 Å
H ×2 at 0.6739 0.2119 0.8145; neighbours 1 O at 0.98 Å
O ×2 at 0.2747 0.9902 0.3883; neighbours 2 B at 1.36–1.49 Å, 1 Ca at 2.56 Å
O ×2 at 0.5011 0.0874 0.4798; neighbours 2 B at 1.36–1.46 Å
O ×2 at 0.7722 0.7539 0.1063; neighbours 1 H at 0.97 Å, 1 B at 1.36 Å, 1 Sr at 2.68 Å
O ×2 at 0.8049 0.4996 0.9989; neighbours 2 B at 1.38–1.40 Å, 1 Ca at 2.50 Å
O ×2 at 0.7612 0.3598 0.4426; neighbours 2 B at 1.35–1.48 Å, 1 Sr at 2.73 Å, 1 Ca at 2.86 Å
O ×2 at 0.6018 0.1866 0.6720; neighbours 1 H at 0.98 Å, 1 B at 1.37 Å
O ×2 at 0.5219 0.4951 0.1069; neighbours 2 B at 1.35–1.49 Å, 1 Ca at 2.72 Å, 1 Sr at 2.99 Å
O ×2 at 0.8299 0.8725 0.3620; neighbours 2 B at 1.36–1.48 Å, 1 Ca at 2.57 Å, 1 Sr at 2.88 Å
O ×2 at 0.7087 0.0878 0.8899; neighbours 2 B at 1.37–1.46 Å
O ×2 at 0.8891 0.9884 0.0960; neighbours 2 B at 1.35–1.47 Å, 1 Sr at 2.82 Å, 1 Ca at 2.91 Å
O ×2 at 0.3960 0.2471 0.2756; neighbours 1 H at 0.98 Å, 1 B at 1.36 Å, 1 Sr at 2.64 Å
O ×2 at 0.9131 0.1683 0.2669; neighbours 1 H at 0.98 Å, 1 B at 1.37 Å
O ×2 at 0.3155 0.4880 0.3156; neighbours 2 B at 1.44–1.46 Å, 1 Ca at 2.62 Å, 1 Sr at 2.77 Å
O ×2 at 0.5920 0.0005 0.2982; neighbours 2 B at 1.36–1.49 Å, 1 Ca at 2.54 Å
O ×2 at 0.9608 0.3673 0.2298; neighbours 2 B at 1.45 Å, 1 Ca at 2.58 Å, 1 Sr at 2.68 Å
O ×2 at 0.8698 0.3517 0.8447; neighbours 2 B at 1.35–1.48 Å, 1 Sr at 2.54 Å
O ×2 at 0.3117 0.1463 0.0596; neighbours 1 H at 0.98 Å, 1 B at 1.36 Å
O ×2 at 0.9568 0.5899 0.3723; neighbours 2 H at 0.97 Å, 1 Ca at 2.29 Å
O ×2 at 0.5241 0.8558 0.4518; neighbours 2 B at 1.37–1.39 Å, 1 Sr at 2.54 Å
O ×2 at 0.5565 0.3619 0.9331; neighbours 2 B at 1.36–1.47 Å, 1 Sr at 2.51 Å
O ×2 at 0.0032 0.2695 0.4497; neighbours 2 B at 1.36–1.45 Å
O ×2 at 0.7937 0.2652 0.0414; neighbours 2 B at 1.36–1.48 Å
Volume 390.6 Å³ per formula unit, formation energy -2386 kcal/mol

### Ca3BN2I3
Space group R32 (No. 155), 108 atoms in the conventional cell
Cell: a = 16.600 Å, c = 12.357 Å
Ca ×18 at 0.9346 0.8468 0.8221; neighbours 2 N at 2.32–2.37 Å, 4 I at 3.16–3.30 Å
Ca ×9 at 0.7232 0.0000 0.5000; neighbours 2 N at 2.35 Å, 4 I at 3.18–3.32 Å
Ca ×9 at 0.5141 0.0000 0.5000; neighbours 2 N at 2.32 Å, 4 I at 3.19–3.32 Å
B ×9 at 0.0980 0.6667 0.6667; neighbours 2 N at 1.33 Å
B ×3 at 0.3333 0.6667 0.6667; neighbours 2 N at 1.35 Å
I ×18 at 0.8205 0.9045 0.6487; neighbours 4 Ca at 3.16–3.32 Å
I ×9 at 0.8339 0.6667 0.6667; neighbours 4 Ca at 3.18–3.23 Å
I ×9 at 0.8956 0.3333 0.3333; neighbours 4 Ca at 3.22–3.32 Å
N ×18 at 0.0961 0.6657 0.5587; neighbours 1 B at 1.33 Å, 3 Ca at 2.32–2.35 Å
N ×6 at 0.0000 0.0000 0.8911; neighbours 1 B at 1.35 Å, 3 Ca at 2.37 Å
Volume 245.8 Å³ per formula unit, formation energy -329 kcal/mol

### CaLa2B10O19
Space group C2 (No. 5), 64 atoms in the conventional cell
Cell: a = 10.986 Å, b = 6.544 Å, c = 9.085 Å, β = 91.45 °
Ca ×2 at 0.0000 0.1873 0.0000; neighbours 8 O at 2.34–2.67 Å
La ×4 at 0.3384 0.5019 0.3594; neighbours 11 O at 2.28–3.35 Å
B ×4 at 0.8858 0.4404 0.2296; neighbours 4 O at 1.46–1.49 Å
B ×4 at 0.0393 0.6771 0.3393; neighbours 3 O at 1.35–1.38 Å
B ×4 at 0.3265 0.4876 0.7072; neighbours 4 O at 1.44–1.51 Å
B ×4 at 0.0673 0.3084 0.3740; neighbours 4 O at 1.46–1.49 Å
B ×4 at 0.7324 0.4787 0.0291; neighbours 3 O at 1.34–1.40 Å
O ×4 at 0.1116 0.5224 0.3886; neighbours 2 B at 1.36–1.49 Å, 1 La at 2.52 Å
O ×4 at 0.8519 0.4456 0.0730; neighbours 2 B at 1.38–1.46 Å, 1 Ca at 2.45 Å
O ×4 at 0.9850 0.2916 0.2460; neighbours 2 B at 1.46 Å, 1 Ca at 2.35 Å, 1 La at 2.71 Å
O ×4 at 0.6449 0.5003 0.1370; neighbours 2 B at 1.40–1.44 Å, 1 Ca at 2.34 Å
O ×4 at 0.9283 0.8771 0.6310; neighbours 2 B at 1.38–1.51 Å, 2 La at 2.69–2.76 Å
O ×2 at 0.0000 0.2337 0.5000; neighbours 2 B at 1.46 Å, 2 La at 2.64 Å
O ×4 at 0.2152 0.3752 0.6799; neighbours 2 B at 1.44–1.46 Å, 2 La at 2.54–3.35 Å
O ×4 at 0.6932 0.5000 0.8895; neighbours 1 B at 1.34 Å, 1 La at 2.28 Å, 1 Ca at 2.67 Å
O ×4 at 0.9279 0.6475 0.2774; neighbours 2 B at 1.35–1.49 Å, 1 La at 2.63 Å
O ×4 at 0.8211 0.1883 0.6352; neighbours 2 B at 1.46 Å, 2 La at 2.70–2.80 Å
Volume 326.4 Å³ per formula unit, formation energy -2254 kcal/mol

### LiCa4B3N6
Space group Im-3m (No. 229), 28 atoms in the conventional cell
Cell: a = 7.080 Å
Li ×2 at 0.0000 0.0000 0.0000; neighbours 6 N at 2.21 Å
Ca ×8 at 0.7500 0.7500 0.7500; neighbours 6 N at 2.54 Å
B ×6 at 0.5000 0.0000 0.5000; neighbours 2 N at 1.33 Å
N ×12 at 0.0000 0.0000 0.3116; neighbours 1 B at 1.33 Å, 1 Li at 2.21 Å, 4 Ca at 2.54 Å
Volume 177.5 Å³ per formula unit, formation energy -409 kcal/mol
Same arrangement of atoms: NaBa4B3N6, LiEu4B3N6, NaSr4B3N6, LiSr4B3N6